Crystal structure (computed, from a machine-learned potential, ±3 kJ/mol per atom)

Pb7Cl2F12
Space group P-6 (No. 174), 21 atoms in the conventional cell
Cell: a = 10.172 Å, c = 3.937 Å
Pb ×3; neighbours 5 F at 2.38–2.74 Å, 2 Cl at 3.13 Å
Pb ×3; neighbours 7 F at 2.43–2.67 Å, 2 Cl at 3.19 Å
Pb ×1; neighbours 9 F at 2.47–2.70 Å
Cl ×1; neighbours 6 Pb at 3.13 Å
Cl ×1; neighbours 6 Pb at 3.19 Å
F ×3; neighbours 3 Pb at 2.43–2.70 Å
F ×3; neighbours 4 Pb at 2.39–2.74 Å
F ×3; neighbours 4 Pb at 2.41–2.51 Å
F ×3; neighbours 4 Pb at 2.38–2.67 Å
Volume 352.7 Å³ per formula unit, formation energy -4446 kJ/mol

* * *

Crystal structures (±0.03 eV/atom)

### PbClF
Space group P-1 (No. 2), 6 atoms in the conventional cell
Cell: a = 4.423 Å, b = 5.396 Å, c = 7.032 Å, α = 92.67 °, β = 106.55 °, γ = 113.98 °
Pb ×2 at 0.4472 0.1906 0.7226; neighbours 3 F at 2.36–2.42 Å, 4 Cl at 2.72–3.25 Å
Cl ×2 at 0.2314 0.6791 0.8187; neighbours 4 Pb at 2.72–3.25 Å
F ×2 at 0.1804 0.9666 0.3808; neighbours 3 Pb at 2.36–2.42 Å
Volume 72.2 Å³ per formula unit, formation energy -1.742 eV/atom

---

### Pt3Cl3F
Space group Pm-3m (No. 221), 7 atoms in the conventional cell
Cell: a = 4.950 Å
Pt ×3 at 0.0000 0.5000 0.5000; neighbours 4 Cl at 2.48 Å
Cl ×3 at 0.0000 0.5000 0.0000; neighbours 4 Pt at 2.48 Å
F ×1 at 0.5000 0.5000 0.5000
Volume 121.3 Å³ per formula unit, formation energy 0.206 eV/atom
Same arrangement of atoms: Ce3GaBr3

---

### Rb2SbCl3F2
Space group P-1 (No. 2), 24 atoms in the conventional cell
Cell: a = 7.425 Å, b = 7.436 Å, c = 12.882 Å, α = 84.53 °, β = 78.97 °, γ = 60.83 °
Rb ×2 at 0.3065 0.3321 0.0887; neighbours 3 F at 3.10–3.21 Å, 8 Cl at 3.32–4.15 Å
Rb ×2 at 0.4332 0.3388 0.6905; neighbours 3 F at 3.00–3.17 Å, 6 Cl at 3.25–3.48 Å
Rb ×2 at 0.1011 0.0032 0.6822; neighbours 3 F at 3.01–3.17 Å, 6 Cl at 3.22–3.40 Å
Sb ×2 at 0.1958 0.3387 0.3975; neighbours 3 F at 1.94–1.97 Å, 1 Cl at 2.85 Å
Sb ×1 at 0.0000 0.0000 0.0000; neighbours 6 Cl at 2.64 Å
Cl ×2 at 0.2890 0.7796 0.1188; neighbours 1 Sb at 2.64 Å, 5 Rb at 3.29–4.15 Å
Cl ×2 at 0.1952 0.6893 0.4987; neighbours 4 Rb at 3.22–3.46 Å
Cl ×2 at 0.8544 0.3289 0.1181; neighbours 1 Sb at 2.64 Å, 5 Rb at 3.28–4.15 Å
Cl ×2 at 0.2648 0.1056 0.8809; neighbours 1 Sb at 2.64 Å, 4 Rb at 3.27–3.43 Å
Cl ×1 at 0.5000 0.0000 0.5000; neighbours 2 Sb at 2.85 Å, 4 Rb at 3.40–3.48 Å
F ×2 at 0.5665 0.6605 0.6968; neighbours 1 Sb at 1.94 Å, 3 Rb at 3.02–3.17 Å
F ×2 at 0.7745 0.8676 0.6963; neighbours 1 Sb at 1.95 Å, 3 Rb at 3.02–3.17 Å
F ×2 at 0.0143 0.5500 0.3060; neighbours 1 Sb at 1.97 Å, 3 Rb at 3.00–3.21 Å
Volume 203.2 Å³ per formula unit, formation energy -2.146 eV/atom

---

### Sb24Cl35F85
Space group P1 (No. 1), 144 atoms in the conventional cell
Cell: a = 10.394 Å, b = 11.146 Å, c = 25.037 Å, α = 84.98 °, β = 89.42 °, γ = 89.90 °
Cl: neighbours 1 Sb at 2.22–2.27 Å
F: neighbours 1 to 2 Sb at 1.85–2.06 Å
Sb: neighbours 0 to 6 F at 1.85–2.06 Å, 0 to 4 Cl at 2.22–2.27 Å
Volume 2889.3 Å³ per formula unit, formation energy -1.917 eV/atom

---

### SbCl3F2
Space group I4 (No. 79), 48 atoms in the conventional cell
Cell: a = 12.807 Å, c = 6.986 Å
Sb ×8 at 0.0472 0.2221 0.9865; neighbours 3 F at 1.86–2.07 Å, 3 Cl at 2.27 Å
Cl ×8 at 0.8626 0.5618 0.4719; neighbours 1 Sb at 2.28 Å
Cl ×8 at 0.3060 0.5392 0.8081; neighbours 1 Sb at 2.28 Å
Cl ×8 at 0.2053 0.3027 0.9777; neighbours 1 Sb at 2.27 Å
F ×8 at 0.3786 0.4214 0.4745; neighbours 2 Sb at 2.07 Å
F ×8 at 0.3014 0.5427 0.2234; neighbours 1 Sb at 1.86 Å
Volume 143.2 Å³ per formula unit, formation energy -1.449 eV/atom

---

### Sb2Cl5F4
Space group C2/c (No. 15), 176 atoms in the conventional cell
Cell: a = 18.230 Å, b = 12.326 Å, c = 18.227 Å, β = 97.47 °
Sb ×8 at 0.5181 0.2659 0.4372; neighbours 3 F at 1.87–2.05 Å, 3 Cl at 2.27 Å
Sb ×8 at 0.3882 0.2896 0.7313; neighbours 3 F at 1.91–2.07 Å, 3 Cl at 2.28 Å
Sb ×8 at 0.4550 0.0281 0.8404; neighbours 3 F at 2.10–2.33 Å, 1 Cl at 2.29 Å
Sb ×8 at 0.3272 0.9647 0.5159; neighbours 3 F at 1.89–2.08 Å, 3 Cl at 2.27–2.29 Å
Cl ×8 at 0.7180 0.1320 0.0169; neighbours 1 Sb at 2.27 Å
Cl ×8 at 0.5990 0.6666 0.5910; neighbours 1 Sb at 2.29 Å
Cl ×8 at 0.7308 0.2264 0.7847; neighbours 1 Sb at 2.29 Å
Cl ×8 at 0.2569 0.0763 0.1072; neighbours 1 Sb at 2.29 Å
Cl ×8 at 0.5641 0.6811 0.8320; neighbours 1 Sb at 2.28 Å
Cl ×8 at 0.1316 0.0372 0.2303; neighbours 1 Sb at 2.29 Å
Cl ×8 at 0.7388 0.1364 0.5753; neighbours 1 Sb at 2.29 Å
Cl ×8 at 0.6016 0.3307 0.8892; neighbours 1 Sb at 2.28 Å
Cl ×8 at 0.4284 0.6031 0.4858; neighbours 1 Sb at 2.27 Å
Cl ×8 at 0.6572 0.0424 0.2090; neighbours 1 Sb at 2.29 Å
F ×8 at 0.4848 0.8716 0.8790; neighbours 2 Sb at 2.05–2.10 Å
F ×8 at 0.5077 0.8196 0.4853; neighbours 1 Sb at 1.87 Å
F ×8 at 0.5949 0.2416 0.6684; neighbours 1 Sb at 1.91 Å
F ×4 at 0.5000 0.6742 0.2500; neighbours 2 Sb at 2.07 Å
F ×4 at 0.5000 0.9602 0.7500; neighbours 2 Sb at 2.11 Å
F ×8 at 0.4281 0.8537 0.2182; neighbours 1 Sb at 1.94 Å
F ×8 at 0.5955 0.9801 0.0484; neighbours 2 Sb at 1.96–2.33 Å
F ×8 at 0.5973 0.0188 0.9122; neighbours 1 Sb at 1.89 Å
F ×8 at 0.6138 0.1777 0.4572; neighbours 2 Sb at 2.05–2.08 Å
Volume 253.8 Å³ per formula unit, formation energy -1.553 eV/atom

---

### SbCl2F3
Space group P2_1/c (No. 14), 72 atoms in the conventional cell
Cell: a = 11.167 Å, b = 10.183 Å, c = 16.972 Å, β = 128.43 °
Sb ×4 at 0.2507 0.4502 0.5284; neighbours 5 F at 1.86–2.04 Å, 1 Cl at 2.27 Å
Sb ×4 at 0.2264 0.1038 0.4129; neighbours 5 F at 1.86–2.04 Å, 1 Cl at 2.28 Å
Sb ×4 at 0.7227 0.3551 0.8300; neighbours 4 Cl at 2.23 Å
Cl ×4 at 0.6961 0.0795 0.0554; neighbours 1 Sb at 2.27 Å
Cl ×4 at 0.1525 0.1595 0.2583; neighbours 1 Sb at 2.28 Å
Cl ×4 at 0.2696 0.0583 0.7168; neighbours 1 Sb at 2.24 Å
Cl ×4 at 0.5139 0.3381 0.8197; neighbours 1 Sb at 2.23 Å
Cl ×4 at 0.9229 0.3267 0.9918; neighbours 1 Sb at 2.23 Å
Cl ×4 at 0.7322 0.2868 0.2340; neighbours 1 Sb at 2.23 Å
F ×4 at 0.2132 0.2980 0.4372; neighbours 2 Sb at 2.04 Å
F ×4 at 0.2103 0.3296 0.5914; neighbours 1 Sb at 1.86 Å
F ×4 at 0.0413 0.4806 0.4348; neighbours 1 Sb at 1.86 Å
F ×4 at 0.7098 0.0830 0.8812; neighbours 1 Sb at 1.88 Å
F ×4 at 0.4547 0.3896 0.6156; neighbours 1 Sb at 1.89 Å
F ×4 at 0.4311 0.3619 0.9738; neighbours 1 Sb at 1.86 Å
F ×4 at 0.2819 0.0786 0.5409; neighbours 1 Sb at 1.87 Å
F ×4 at 0.0213 0.0983 0.3628; neighbours 1 Sb at 1.88 Å
F ×4 at 0.7662 0.4236 0.1030; neighbours 1 Sb at 1.86 Å
Volume 126.0 Å³ per formula unit, formation energy -1.755 eV/atom

---

### SbTeCl3F6
Space group Pnma (No. 62), 44 atoms in the conventional cell
Cell: a = 16.267 Å, b = 8.409 Å, c = 6.486 Å
Sb ×4 at 0.9287 0.2500 0.8555; neighbours 6 F at 1.86–1.90 Å
Te ×4 at 0.6018 0.2500 0.1420; neighbours 3 Cl at 2.27 Å
Cl ×8 at 0.1423 0.4460 0.5784; neighbours 1 Te at 2.28 Å
Cl ×4 at 0.2828 0.7500 0.6598; neighbours 1 Te at 2.27 Å
F ×4 at 0.9672 0.2500 0.5787; neighbours 1 Sb at 1.90 Å
F ×4 at 0.8201 0.2500 0.7645; neighbours 1 Sb at 1.86 Å
F ×4 at 0.0392 0.2500 0.9369; neighbours 1 Sb at 1.87 Å
F ×4 at 0.6024 0.7500 0.6324; neighbours 1 Sb at 1.87 Å
F ×8 at 0.5703 0.5252 0.3477; neighbours 1 Sb at 1.89 Å
Volume 221.8 Å³ per formula unit, formation energy -1.818 eV/atom